## Crystal structures (calculated, ±1.2 kcal/mol per atom)

### Nd2Mn3Cu9As7
Space group P-6 (No. 174), 21 atoms in the conventional cell
Cell: a = 9.905 Å, c = 3.948 Å
Nd ×1 at 0.0000 0.0000 0.0000
Nd ×1 at 0.3333 0.6667 0.5000
Mn ×3 at 0.8910 0.4591 0.5000
Cu ×3 at 0.0896 0.7107 0.0000
Cu ×3 at 0.8307 0.2138 0.0000
Cu ×3 at 0.0493 0.2910 0.5000
As ×3 at 0.0871 0.4598 0.0000
As ×3 at 0.7918 0.0405 0.5000
As ×1 at 0.6667 0.3333 0.0000
Volume 335.4 Å³ per formula unit, formation energy -248 kcal/mol

### Sr2CuMn2As2O2
Space group I-4m2 (No. 119), 18 atoms in the conventional cell
Cell: a = 4.060 Å, c = 18.433 Å
Sr ×4 at 0.5000 0.5000 0.5901
Mn ×2 at 0.5000 0.5000 0.0000
Mn ×2 at 0.0000 0.5000 0.7500
Cu ×2 at 0.5000 0.0000 0.7500
As ×4 at 0.5000 0.5000 0.8313
O ×4 at 0.5000 0.0000 0.9992
Volume 151.9 Å³ per formula unit, formation energy -331 kcal/mol

### Pr2Mn3Cu9As7
Space group P-6 (No. 174), 21 atoms in the conventional cell
Cell: a = 9.908 Å, c = 3.962 Å
Pr ×1 at 0.3333 0.6667 0.0000
Pr ×1 at 0.0000 0.0000 0.5000
Mn ×3 at 0.7660 0.2087 0.5000
Cu ×3 at 0.7132 0.9574 0.0000
Cu ×3 at 0.9501 0.4537 0.0000
Cu ×3 at 0.0913 0.3765 0.5000
As ×3 at 0.9617 0.2086 0.0000
As ×3 at 0.0837 0.6268 0.5000
As ×1 at 0.6667 0.3333 0.0000
Volume 336.8 Å³ per formula unit, formation energy -250 kcal/mol
Same arrangement of atoms: La2Mn3Cu9As7, Ce2Mn3Cu9As7

### Na2CuAs
Space group Cmcm (No. 63), 16 atoms in the conventional cell
Cell: a = 8.763 Å, b = 7.154 Å, c = 5.287 Å
Na ×8 at 0.1742 0.1443 0.2500
Cu ×4 at 0.5000 0.0000 0.0000
As ×4 at 0.5000 0.2690 0.2500
Volume 82.9 Å³ per formula unit, formation energy -42 kcal/mol